Crystal structures (computed, from a machine-learned potential, ±0.05 eV per atom)

TaPO5
Space group P4/n (No. 85), 14 atoms in the conventional cell, origin choice 2
Cell: a = 6.401 Å, c = 3.995 Å
Ta ×2 at 0.2500 0.2500 0.7722
P ×2 at 0.7500 0.2500 0.5000
O ×2 at 0.2500 0.2500 0.2221
O ×8 at 0.9439 0.2281 0.7181
Volume 81.9 Å³ per formula unit, formation energy -19.91 eV per formula unit
Same arrangement of atoms: NbPO5, NbVO5

H34P6N6TeO26
Space group P-1 (No. 2), 73 atoms in the conventional cell
Cell: a = 7.592 Å, b = 9.904 Å, c = 10.888 Å, α = 101.25 °, β = 108.66 °, γ = 107.66 °
Te ×1 at 0.0000 0.0000 0.0000
P ×2 at 0.7789 0.3324 0.2406
P ×2 at 0.0929 0.3488 0.7209
P ×2 at 0.7256 0.2511 0.4682
H ×2 at 0.3262 0.0974 0.8600
H ×2 at 0.6916 0.8391 0.5865
H ×2 at 0.9280 0.9676 0.6781
H ×2 at 0.1480 0.6159 0.1128
H ×2 at 0.5385 0.2133 0.8571
H ×2 at 0.6581 0.8219 0.8488
H ×2 at 0.7914 0.5895 0.7237
H ×2 at 0.9181 0.8182 0.1204
H ×2 at 0.2063 0.5226 0.0126
H ×2 at 0.4026 0.5596 0.4011
H ×2 at 0.5368 0.0611 0.8981
H ×2 at 0.5978 0.9587 0.2631
H ×2 at 0.6190 0.4814 0.7608
H ×2 at 0.5578 0.5909 0.6656
H ×2 at 0.7749 0.9893 0.5393
H ×2 at 0.8607 0.8556 0.5157
H ×2 at 0.8824 0.1949 0.0678
N ×2 at 0.4495 0.1034 0.8376
N ×2 at 0.8161 0.9128 0.5814
N ×2 at 0.6382 0.5260 0.6864
O ×2 at 0.0860 0.3544 0.8573
O ×2 at 0.9442 0.3422 0.1936
O ×2 at 0.3184 0.9112 0.5658
O ×2 at 0.4247 0.7869 0.8427
O ×2 at 0.8617 0.3242 0.3936
O ×2 at 0.4458 0.6991 0.5535
O ×2 at 0.2420 0.5090 0.7307
O ×2 at 0.2078 0.1643 0.1523
O ×2 at 0.1478 0.2340 0.6523
O ×2 at 0.1245 0.6609 0.3753
O ×2 at 0.9116 0.9172 0.1272
O ×2 at 0.1771 0.8993 0.0105
O ×2 at 0.2629 0.6005 0.1010
Volume 699.3 Å³ per formula unit, formation energy -94.30 eV per formula unit

Cd3Se4
Space group P1 (No. 1), 28 atoms in the conventional cell
Cell: a = 9.133 Å, b = 9.893 Å, c = 11.652 Å, α = 108.93 °, β = 113.01 °, γ = 90.08 °
Cd ×1 at 0.0847 0.3231 0.4314
Cd ×1 at 0.0047 0.6852 0.3397
Cd ×1 at 0.3487 0.5638 0.7402
Cd ×1 at 0.2582 0.0039 0.7756
Cd ×1 at 0.5461 0.8814 0.0989
Cd ×1 at 0.4203 0.2348 0.0927
Cd ×1 at 0.6803 0.3216 0.4310
Cd ×1 at 0.6691 0.6843 0.3410
Cd ×1 at 0.8873 0.8785 0.0937
Cd ×1 at 0.0041 0.2357 0.0925
Cd ×1 at 0.7230 0.5635 0.7381
Cd ×1 at 0.8498 0.0040 0.7752
Se ×1 at 0.0978 0.0933 0.2527
Se ×1 at 0.1837 0.4870 0.2979
Se ×1 at 0.1292 0.3371 0.6667
Se ×1 at 0.0565 0.9417 0.5171
Se ×1 at 0.1198 0.2025 0.9069
Se ×1 at 0.4856 0.0932 0.2537
Se ×1 at 0.4467 0.4866 0.2979
Se ×1 at 0.4684 0.3848 0.6054
Se ×1 at 0.3023 0.7990 0.8729
Se ×1 at 0.4804 0.2384 0.8895
Se ×1 at 0.7280 0.6800 0.1209
Se ×1 at 0.8244 0.4459 0.3162
Se ×1 at 0.8696 0.3365 0.6668
Se ×1 at 0.7940 0.9418 0.5165
Se ×1 at 0.9074 0.7964 0.8690
Se ×1 at 0.7411 0.2379 0.8889
Volume 226.6 Å³ per formula unit, formation energy -2.29 eV per formula unit

CoI2O6
Space group P-3 (No. 147), 9 atoms in the conventional cell
Cell: a = 5.421 Å, c = 5.268 Å
Co ×1 at 0.0000 0.0000 0.5000
I ×2 at 0.6667 0.3333 0.1425
O ×6 at 0.7036 0.0478 0.2801
Volume 134.1 Å³ per formula unit, formation energy -4.28 eV per formula unit

ErCo4In
Space group F-43m (No. 216), 24 atoms in the conventional cell
Cell: a = 7.028 Å
Er ×4 at 0.5000 0.5000 0.5000
In ×4 at 0.2500 0.7500 0.7500
Co ×16 at 0.3753 0.8753 0.3753
Volume 86.8 Å³ per formula unit, formation energy -1.22 eV per formula unit
Same arrangement of atoms: LaLuAl4, ZrFe4Si, ZrTiW4, Mg4PrY

MnFeGe
Space group P-3m1 (No. 164), 6 atoms in the conventional cell
Cell: a = 4.114 Å, c = 5.216 Å
Mn ×1 at 0.0000 0.0000 0.5000
Mn ×1 at 0.0000 0.0000 0.0000
Fe ×2 at 0.3333 0.6667 0.2904
Ge ×2 at 0.3333 0.6667 0.7725
Volume 38.2 Å³ per formula unit, formation energy -0.29 eV per formula unit
Same arrangement of atoms: FeCoGe